Crystal structures of SmCO4 (computed, ±4 kJ/mol)

a) Pnma, 71.0 Å³ per formula unit, energy above the lowest 39.2 kJ/mol; a = 7.204 Å, b = 4.884 Å, c = 8.070 Å
   Sm: 10 O at 2.34–2.65 Å
   C: 3 O at 1.27–1.28 Å
   O: 2 to 3 Sm at 2.34–2.65 Å, 0 to 1 C at 1.27–1.28 Å

b) P-6, 68.9 Å³ per formula unit, energy above the lowest 0.0 kJ/mol; a = 12.235 Å, c = 9.567 Å
   Sm: 10 O at 2.38–3.10 Å
   C: 3 O at 1.27–1.29 Å
   O: 0 to 1 C at 1.27–1.29 Å, 2 to 3 Sm at 2.38–3.10 Å

c) P-6, 69.6 Å³ per formula unit, energy above the lowest 5.1 kJ/mol; a = 12.288 Å, c = 9.577 Å
   Sm: 10 to 11 O at 2.39–3.28 Å
   C: 3 O at 1.28–1.29 Å
   O: 0 to 1 C at 1.28–1.29 Å, 2 to 3 Sm at 2.39–3.28 Å


Crystal structures of SmCl3O12 (±7 meV/atom)

a) P6_3/m, 208.9 Å³ per formula unit, energy above the lowest 0 meV/atom; a = 9.158 Å, c = 5.754 Å
   Sm (0.667, 0.333, 0.250): 9 O at 2.42–2.48 Å, 3 Cl at 3.70 Å
   Cl (0.709, 0.615, 0.750): 4 O at 1.40–1.45 Å, 1 Sm at 3.70 Å
   O (0.806, 0.791, 0.750): 1 Cl at 1.40 Å
   O (0.470, 0.445, 0.250): 1 Cl at 1.45 Å, 1 Sm at 2.48 Å
   O (0.748, 0.546, 0.548): 1 Cl at 1.45 Å, 1 Sm at 2.42 Å
b) R3c, 241.1 Å³ per formula unit, energy above the lowest 17 meV/atom; a = 8.201 Å, c = 24.833 Å
   Sm (0.333, 0.667, 0.726): 9 O at 2.39–2.48 Å, 6 Cl at 3.08–3.71 Å
   Cl (0.010, 0.648, 0.833): 4 O at 1.40–1.46 Å, 2 Sm at 3.08–3.71 Å
   O (0.758, 0.855, 0.988): 1 Cl at 1.46 Å, 1 Sm at 2.48 Å
   O (0.089, 0.587, 0.791): 1 Cl at 1.45 Å, 1 Sm at 2.39 Å
   O (0.734, 0.890, 0.839): 1 Cl at 1.40 Å
   O (0.010, 0.550, 0.883): 1 Cl at 1.46 Å, 1 Sm at 2.48 Å


Crystal structures of SmCoGa (±0.5 kcal/mol)

A) C2/m, 55.8 Å³ per formula unit, relative energy 0.0 kcal/mol; a = 10.132 Å, b = 4.085 Å, c = 6.902 Å, β = 128.6 °
   Sm (0.935, 0.500, 0.689): 6 Co at 2.92–3.74 Å, 6 Ga at 3.09–3.22 Å, 6 Sm at 3.58–4.08 Å
   Ga (0.809, 0.000, 0.903): 3 Co at 2.48–2.56 Å, 6 Sm at 3.09–3.22 Å
   Co (0.640, 0.500, 0.684): 1 Co at 2.34 Å, 3 Ga at 2.48–2.56 Å, 6 Sm at 2.92–3.74 Å
B) Cmcm, 55.5 Å³ per formula unit, relative energy 1.9 kcal/mol; a = 3.528 Å, b = 10.988 Å, c = 5.730 Å
   Sm (0.000, 0.320, 0.250): 5 Ga at 2.99–3.06 Å, 6 Co at 3.02–3.79 Å, 8 Sm at 3.53–4.89 Å
   Ga (0.000, 0.408, 0.750): 4 Co at 2.49 Å, 5 Sm at 2.99–3.06 Å
   Co (0.500, 0.500, 0.000): 4 Ga at 2.49 Å, 2 Co at 2.87 Å, 6 Sm at 3.02–3.79 Å
C) Pnma, 62.9 Å³ per formula unit, relative energy 11.0 kcal/mol; a = 7.905 Å, b = 4.165 Å, c = 7.640 Å
   Sm (0.214, 0.250, 0.426): 4 Co at 2.64–3.04 Å, 6 Ga at 3.07–3.30 Å, 10 Sm at 4.13–4.78 Å
   Ga (0.500, 0.250, 0.731): 3 Co at 2.38–2.42 Å, 6 Sm at 3.07–3.30 Å
   Co (0.548, 0.250, 0.423): 3 Ga at 2.38–2.42 Å, 2 Co at 2.51 Å, 4 Sm at 2.64–3.04 Å


Crystal structures of SmCu (±0.3 kcal/mol)

A) Pnma, 44.7 Å³ per formula unit, relative energy 0.0 kcal/mol; a = 7.153 Å, b = 4.459 Å, c = 5.604 Å
   Sm (0.178, 0.750, 0.132): 7 Cu at 2.92–3.04 Å, 10 Sm at 3.69–4.46 Å
   Cu (0.035, 0.750, 0.622): 2 Cu at 2.66 Å, 7 Sm at 2.92–3.04 Å

B) Pm-3m, 43.1 Å³ per formula unit, relative energy 0.3 kcal/mol; a = 3.506 Å
   Sm (0.500, 0.500, 0.500): 8 Cu at 3.04 Å, 6 Sm at 3.51 Å
   Cu (0.000, 0.000, 0.000): 8 Sm at 3.04 Å